Lowest-energy products of mixtures of solids, 0 K (computed)

CuBr2 + CoBr2: no products of lower energy found
SiCl4 + YbCl3: no products of lower energy found
Bi2Se3 + 3 Sr = 2 Bi + 3 SrSe   -1231 ± 30 kJ/mol
PdSe + Tm2Se3: no products of lower energy found


CuBr2 + Fe ⟶ Cu + FeBr2   -1.14 ± 0.08 eV
4 VCl5 + 5 Zr ⟶ 4 VCl2 + 3 ZrCl2 + 2 ZrCl3   -27.79 ± 0.6 eV
Y2O3 + Zr: no products of lower energy found
AlF3 + Fe: no products of lower energy found


Bond lengths by coordination number

- Cu–Br: neighbours 2, average length, median 2.27 Å, average length, middle 80% 2.25–2.29 Å, crystals 4, example Cu3N4Br4
- Cu–Br: neighbours 3, average length, median 2.37 Å, average length, middle 80% 2.36–2.38 Å, crystals 8, example CuMo3Br7
- Cu–Br: neighbours 4, average length, median 2.48 Å, average length, middle 80% 2.39–2.52 Å, crystals 25, example RbCu2Br3
- Cu–Br: neighbours 6, average length, median 2.63 Å, average length, middle 80% 2.59–2.68 Å, crystals 34, example Rb2CuMoBr6


Lowest-energy products of mixtures of solids, 0 K

FeBr3 + EuBr3: no products of lower energy found

CoF3 + CeF4: no products of lower energy found


2 FeBr3 + Hg2Br2 ⟶ 2 FeBr2 + 2 HgBr2   -23 ± 2 kcal/mol
TcBr4 + EuBr3: no products of lower energy found
PI3 + 3 Rb ⟶ P + 3 RbI   -234 ± 3 kcal/mol


3 FeBr3 + Ir → 3 FeBr2 + IrBr3   −21 ± 6 kcal/mol
Cr2O3 + 3 PbO2 → Pb2CrO5 + PbCrO4   −34 ± 5 kcal/mol
Pr2Se3 + Pm2Se3: no products of lower energy found


3 FeBr2 + 2 Y → 3 Fe + 2 YBr3
Formation energies (eV): FeBr2 −2.426; Y 0.000; Fe 0.000; YBr3 −8.644.
ΔE = 3×(0.000) + 2×(−8.644) − 3×(−2.426) − 2×(0.000) ≈ −10.01 ± 0.2 eV

3 TmCl3 + Er → ErCl3 + 3 TmCl2
Formation energies (eV): TmCl3 −10.3943; Er 0.0000; ErCl3 −10.0511; TmCl2 −7.5188.
ΔE = 1×(−10.0511) + 3×(−7.5188) − 3×(−10.3943) − 1×(0.0000) ≈ −1.42 ± 0.3 eV

Ho2O3 + Au: no products of lower energy found


FeBr2 + Sn -> Fe + SnBr2
Formation energies (kcal/mol): FeBr2 -56; Sn 0; Fe 0; SnBr2 -58.
ΔE = 1×(0) + 1×(-58) − 1×(-56) − 1×(0) = -2 ± 1.8 kcal/mol

CuF2 + EuF3: no products of lower energy found

Hg2Br2 + RbBr: no products of lower energy found

SbF5 + CuF2: no products of lower energy found


Bond lengths by coordination number

bond,neighbours,"average length, median (Å)","average length, middle 80% (Å)",crystals,example
Fe–Br,4,2.34,2.34–2.45,16,FeSeBr7
Fe–Br,6,2.62,2.61–2.62,10,TlFeBr3


Lowest-energy products of mixtures of solids, 0 K

FeBr2 + CoBr2: no products of lower energy found
La2O3 + 2 Dy -> 2 La + Dy2O3   -0.82 ± 0.14 eV
2 HgS + 4 K2S -> K2HgS2 + K6HgS4   -1.73 ± 0.4 eV
EuBr2 + Ti: no products of lower energy found